Relaxed crystal structures (computed, from a machine-learned potential, ±1.5 kcal/mol per atom)

### NpCr2Si2
Space group I4/mmm (No. 139), 10 atoms in the conventional cell
Cell: a = 3.885 Å, c = 10.642 Å
Np ×2 at 0.0000 0.0000 0.0000; neighbours 8 Si at 3.00 Å, 8 Cr at 3.29 Å, 4 Np at 3.88 Å
Cr ×4 at 0.0000 0.5000 0.7500; neighbours 4 Si at 2.43 Å, 4 Cr at 2.75 Å, 4 Np at 3.29 Å
Si ×4 at 0.0000 0.0000 0.6127; neighbours 1 Si at 2.40 Å, 4 Cr at 2.43 Å, 4 Np at 3.00 Å
Volume 80.3 Å³ per formula unit, formation energy -39 kcal/mol
Same arrangement of atoms: CaFe2Si2, LuCr2Si2, NdAl2Ga2, NdZn2Si2

---

### BaLaCrMoO6
Space group F-43m (No. 216), 40 atoms in the conventional cell
Cell: a = 7.908 Å
Ba ×4 at 0.2500 0.7500 0.7500; neighbours 12 O at 2.80 Å
La ×4 at 0.7500 0.2500 0.2500; neighbours 12 O at 2.80 Å
Cr ×4 at 0.5000 0.5000 0.0000; neighbours 6 O at 1.96 Å
Mo ×4 at 0.5000 0.5000 0.5000; neighbours 6 O at 2.00 Å
O ×24 at 0.2475 0.5000 0.5000; neighbours 1 Cr at 1.96 Å, 1 Mo at 2.00 Å, 2 Ba at 2.80 Å, 2 La at 2.80 Å
Volume 123.6 Å³ per formula unit, formation energy -644 kcal/mol
Same arrangement of atoms: SrNdEuSbO6, NaSrTbMnO6, SrCaTiNbO6, KInHfNbO6